# Polymorphs of MgP4Br12O4 (calculated, ±3 kcal/mol)

1) P1, 606.1 Å³ per formula unit, energy above the lowest 4.4 kcal/mol; a = 6.460 Å, b = 9.108 Å, c = 10.394 Å, α = 93.6 °, β = 96.7 °, γ = 90.3 °
   Mg: 1 O at 1.94 Å, 3 Br at 2.39–2.53 Å
   P: 1 O at 1.46–1.48 Å, 2 to 3 Br at 2.13–2.54 Å
   Br: 0 to 1 P at 2.13–2.54 Å, 0 to 1 Mg at 2.39–2.53 Å
   O: 1 P at 1.46–1.48 Å, 0 to 1 Mg at 1.94 Å
2) P1, 576.7 Å³ per formula unit, energy above the lowest 9.3 kcal/mol; a = 6.289 Å, b = 9.449 Å, c = 9.828 Å, α = 85.3 °, β = 86.0 °, γ = 83.0 °
   Mg: 1 O at 1.98 Å, 4 Br at 2.44–3.08 Å
   P: 1 O at 1.46–1.51 Å, 2 to 3 Br at 2.15–2.44 Å
   Br: 0 to 1 P at 2.15–2.44 Å, 0 to 1 Mg at 2.44–3.08 Å
   O: 1 P at 1.46–1.51 Å, 0 to 1 Mg at 1.98 Å
3) P1, 616.0 Å³ per formula unit, energy above the lowest 7.3 kcal/mol; a = 6.482 Å, b = 9.693 Å, c = 9.867 Å, α = 90.3 °, β = 96.3 °, γ = 91.6 °
   Mg: 1 O at 1.93 Å, 3 Br at 2.39–2.55 Å
   P: 1 O at 1.46–1.48 Å, 2 to 3 Br at 2.13–2.57 Å
   Br: 0 to 1 P at 2.13–2.57 Å, 0 to 1 Mg at 2.39–2.55 Å
   O: 1 P at 1.46–1.48 Å, 0 to 1 Mg at 1.93 Å
4) P1, 626.8 Å³ per formula unit, energy above the lowest 0.0 kcal/mol; a = 6.847 Å, b = 9.217 Å, c = 10.297 Å, α = 96.4 °, β = 103.7 °, γ = 91.1 °
   Mg: 2 O at 1.97 Å, 2 Br at 2.41–2.48 Å
   P: 1 O at 1.46–1.48 Å, 1 to 3 Br at 2.13–2.28 Å
   Br: 0 to 1 P at 2.13–2.28 Å, 0 to 1 Mg at 2.41–2.48 Å
   O: 1 P at 1.46–1.48 Å, 0 to 1 Mg at 1.97 Å